# Mixtures of solids and their lowest-energy products at 0 K (computed, from a machine-learned potential)

MnSe + PbSe: no products of lower energy found
CuS + SrS: no products of lower energy found
TiS2 + SnS: no products of lower energy found
CdF2 + DyF3: no products of lower energy found
CeBr3 + Zn: no products of lower energy found
2 ErCl3 + 3 Sr -> 2 Er + 3 SrCl2   −5.94 ± 0.2 eV
ZnO + MnO: no products of lower energy found
3 Eu2O3 + 2 Pu -> 6 EuO + Pu2O3   −2.59 ± 0.3 eV

# Median bond lengths in relaxed crystals

bond       neighbours  average length, median (Å)  average length, middle 80% (Å)  crystals  example
Mn(II)–Se  4           2.55                        2.53–2.57                       24        MnGa2Se4
Fe(II)–Se  4           2.46                        2.41–2.51                       9         BaFe2Se3
Co(II)–Se  4           2.46                        2.43–2.51                       9         Zn4CoSe5
Zn(II)–Se  4           2.47                        2.45–2.50                       31        ZnSc2Se4

# Mixtures of solids and their lowest-energy products at 0 K

2 MnSe + 2 GeSe ⟶ Ge + Mn2GeSe4   -23 ± 30 kJ/mol
SnS + Eu ⟶ Sn + EuS   -376 ± 10 kJ/mol
2 LuBr3 + 3 Pm ⟶ 2 Lu + 3 PmBr2   -220 ± 20 kJ/mol
MoCl6 + 6 Rb ⟶ Mo + 6 RbCl   -2094 ± 20 kJ/mol
RuBr3 + ScBr3: no products of lower energy found
YI3 + In: no products of lower energy found
Er2Te3 + Sc2Te3: no products of lower energy found
3 TiCl4 + 4 Pr ⟶ 3 Ti + 4 PrCl3   -1682 ± 40 kJ/mol
BeCl2 + CCl3: no products of lower energy found
HgI2 + PI3: no products of lower energy found

# Crystal structures of Mn4N2Se3 (±6 kJ/mol)

A) Pnnm, 145.3 Å³ per formula unit, relative energy 47.5 kJ/mol
   Mn: 2 N at 1.95–1.99 Å, 4 Se at 2.71–2.75 Å
   Mn: 2 N at 2.03 Å, 4 Se at 2.55–2.72 Å
   Se: 6 Mn at 2.72–2.75 Å
   Se: 5 Mn at 2.55–2.71 Å
   N: 4 Mn at 1.95–2.03 Å

B) Pnma, 148.1 Å³ per formula unit, relative energy 0.0 kJ/mol
   Mn: 2 N at 1.97 Å, 4 Se at 2.55–3.25 Å
   Mn: 2 N at 1.97 Å, 2 Se at 2.48–2.51 Å
   Mn: 2 N at 1.93–1.96 Å, 4 Se at 2.51–2.78 Å
   Se: 4 Mn at 2.48–2.51 Å
   Se: 5 Mn at 2.55–3.25 Å
   N: 4 Mn at 1.93–1.97 Å

# Crystal structures of NSe (±1.3 kJ/mol)

A) C2/c, 35.4 Å³ per formula unit, relative energy 0.6 kJ/mol
   Se: 2 N at 1.79 Å, 1 Se at 2.72 Å
   Se: 2 N at 1.79 Å, 1 Se at 2.72 Å
   N: 2 Se at 1.79 Å
   N: 2 Se at 1.79 Å
   N: 2 Se at 1.79 Å
B) P2_1/c, 35.6 Å³ per formula unit, relative energy 0.0 kJ/mol
   Se: 2 N at 1.78–1.79 Å, 1 Se at 2.71 Å
   Se: 2 N at 1.78 Å, 1 Se at 2.73 Å
   Se: 2 N at 1.78 Å, 1 Se at 2.71 Å
   Se: 2 N at 1.79 Å, 1 Se at 2.73 Å
   N: 2 Se at 1.79 Å
   N: 2 Se at 1.78–1.80 Å
   N: 2 Se at 1.78 Å
   N: 2 Se at 1.78–1.79 Å

# Relaxed crystal structure (±0.03 eV/atom)

N2Se2O5
Space group P2_12_12_1 (No. 19), 36 atoms in the conventional cell
Cell: a = 6.561 Å, b = 6.989 Å, c = 13.355 Å
Se ×4 at 0.7363 0.6924 0.4599
Se ×4 at 0.0180 0.5128 0.2875
N ×4 at 0.4954 0.3503 0.4221
N ×4 at 0.7339 0.5320 0.1879
O ×4 at 0.5179 0.6035 0.4041
O ×4 at 0.6122 0.2975 0.4766
O ×4 at 0.9084 0.7221 0.3540
O ×4 at 0.6290 0.4133 0.2167
O ×4 at 0.9203 0.3292 0.3462
Volume 153.1 Å³ per formula unit, formation energy -0.094 eV/atom